Relaxed crystal structures (calculated, ±0.7 kcal/mol per atom)

Li2NiSi2O6
Space group Fdd2 (No. 43), 88 atoms in the conventional cell
Cell: a = 7.418 Å, b = 18.800 Å, c = 6.916 Å
Li ×16 at 0.4713 0.3330 0.2875; neighbours 4 O at 1.88–2.13 Å
Si ×16 at 0.0721 0.3308 0.2109; neighbours 4 O at 1.60–1.66 Å
Ni ×8 at 0.5000 0.5000 0.3056; neighbours 4 O at 1.93–1.98 Å
O ×16 at 0.9893 0.2544 0.1627; neighbours 1 Si at 1.60 Å, 1 Li at 1.88 Å, 1 Ni at 1.93 Å
O ×16 at 0.2229 0.3319 0.3785; neighbours 1 Si at 1.61 Å, 2 Li at 1.94 Å, 1 Ni at 1.98 Å
O ×16 at 0.9044 0.3862 0.2587; neighbours 2 Si at 1.65 Å, 1 Li at 2.13 Å
Volume 120.6 Å³ per formula unit, formation energy -665 kcal/mol

---

Li7Ni3Si2O12
Space group P-1 (No. 2), 48 atoms in the conventional cell
Cell: a = 4.801 Å, b = 4.802 Å, c = 18.837 Å, α = 85.20 °, β = 87.10 °, γ = 60.41 °
Li ×1 at 0.0000 0.0000 0.5000; neighbours 6 O at 2.03–2.05 Å
Li ×1 at 0.0000 0.5000 0.0000; neighbours 6 O at 2.03 Å
Li ×2 at 0.0065 0.3577 0.3777; neighbours 6 O at 1.95–2.22 Å
Li ×2 at 0.9941 0.8711 0.8768; neighbours 6 O at 1.96–2.19 Å
Li ×2 at 0.3256 0.9572 0.6239; neighbours 6 O at 1.98–2.18 Å
Li ×2 at 0.3222 0.4583 0.1234; neighbours 6 O at 1.97–2.17 Å
Li ×2 at 0.3239 0.7189 0.3772; neighbours 6 O at 1.98–2.16 Å
Li ×2 at 0.3345 0.2136 0.8768; neighbours 6 O at 1.98–2.16 Å
Si ×2 at 0.3337 0.3326 0.5001; neighbours 6 O at 1.81–1.82 Å
Si ×2 at 0.3336 0.8329 0.9999; neighbours 6 O at 1.80–1.82 Å
Ni ×2 at 0.9968 0.7519 0.2502; neighbours 6 O at 1.99–2.02 Å
Ni ×2 at 0.6587 0.4161 0.2499; neighbours 6 O at 1.88–2.03 Å
Ni ×2 at 0.6733 0.9171 0.7499; neighbours 6 O at 1.85–1.89 Å
O ×2 at 0.9834 0.9359 0.6892; neighbours 3 Ni at 1.86–2.03 Å, 3 Li at 1.95–2.04 Å
O ×2 at 0.9995 0.4153 0.1935; neighbours 3 Ni at 1.89–2.01 Å, 3 Li at 1.98–2.12 Å
O ×2 at 0.9982 0.3556 0.5526; neighbours 2 Si at 1.81 Å, 4 Li at 1.97–2.18 Å
O ×2 at 0.9973 0.8550 0.0525; neighbours 2 Si at 1.81 Å, 4 Li at 1.96–2.17 Å
O ×2 at 0.3605 0.8783 0.8064; neighbours 3 Ni at 1.87–2.02 Å, 3 Li at 2.02–2.16 Å
O ×2 at 0.3453 0.3757 0.3070; neighbours 3 Ni at 1.88–2.02 Å, 3 Li at 2.03–2.16 Å
O ×2 at 0.3617 0.2649 0.6948; neighbours 3 Ni at 1.87–2.00 Å, 3 Li at 2.00–2.22 Å
O ×2 at 0.3290 0.7941 0.1903; neighbours 3 Ni at 1.85–2.02 Å, 3 Li at 1.99–2.14 Å
O ×2 at 0.3727 0.0161 0.4480; neighbours 2 Si at 1.81 Å, 4 Li at 1.98–2.14 Å
O ×2 at 0.3736 0.5157 0.9476; neighbours 2 Si at 1.81 Å, 4 Li at 1.97–2.19 Å
O ×2 at 0.6299 0.3884 0.4476; neighbours 2 Si at 1.81 Å, 4 Li at 1.99–2.15 Å
O ×2 at 0.6309 0.8867 0.9479; neighbours 2 Si at 1.80 Å, 4 Li at 1.98–2.14 Å
Volume 188.2 Å³ per formula unit, formation energy -1197 kcal/mol

---

LiNiSi4O10
Space group P2/c (No. 13), 32 atoms in the conventional cell
Cell: a = 7.678 Å, b = 5.164 Å, c = 11.795 Å, β = 112.11 °
Li ×2 at 0.5000 0.2606 0.2500; neighbours 4 O at 1.90 Å
Si ×4 at 0.2071 0.5513 0.0022; neighbours 4 O at 1.60 Å
Si ×4 at 0.7925 0.9437 0.1463; neighbours 4 O at 1.60 Å
Ni ×2 at 0.5000 0.7608 0.2500; neighbours 4 O at 1.82 Å
O ×2 at 0.0000 0.5000 0.0000; neighbours 2 Si at 1.60 Å
O ×4 at 0.3598 0.5219 0.1396; neighbours 1 Si at 1.61 Å, 1 Ni at 1.82 Å, 1 Li at 1.90 Å
O ×4 at 0.6365 0.9996 0.2042; neighbours 1 Si at 1.61 Å, 1 Ni at 1.83 Å, 1 Li at 1.91 Å
O ×4 at 0.7504 0.6594 0.0850; neighbours 2 Si at 1.61 Å
O ×4 at 0.7787 0.1594 0.0446; neighbours 2 Si at 1.61 Å
O ×2 at 0.0000 0.9507 0.2500; neighbours 2 Si at 1.60 Å
Volume 216.6 Å³ per formula unit, formation energy -997 kcal/mol

---

Li2NiSiO4
Space group P2_1/c (No. 14), 32 atoms in the conventional cell
Cell: a = 6.239 Å, b = 4.886 Å, c = 10.717 Å, β = 92.50 °
Li ×4 at 0.4905 0.6982 0.5842; neighbours 4 O at 1.94–2.00 Å
Li ×4 at 0.7396 0.7052 0.8280; neighbours 4 O at 1.90–2.14 Å
Si ×4 at 0.7351 0.1989 0.6672; neighbours 4 O at 1.60–1.68 Å
Ni ×4 at 0.9910 0.7172 0.5871; neighbours 4 O at 1.91–2.00 Å
O ×4 at 0.5194 0.3024 0.5968; neighbours 1 Si at 1.60 Å, 3 Li at 1.90–1.95 Å
O ×4 at 0.7478 0.8647 0.6657; neighbours 1 Si at 1.63 Å, 1 Ni at 1.91 Å, 2 Li at 1.91–1.97 Å
O ×4 at 0.7553 0.3058 0.8120; neighbours 1 Si at 1.64 Å, 1 Ni at 1.93 Å, 2 Li at 1.96–2.00 Å
O ×4 at 0.9496 0.3107 0.5934; neighbours 1 Si at 1.68 Å, 2 Ni at 1.99 Å, 1 Li at 2.14 Å
Volume 81.6 Å³ per formula unit, formation energy -443 kcal/mol


Relaxed crystal structures (±3 kJ/mol per atom)

Li2NiSnO4
Space group P2/m (No. 10), 8 atoms in the conventional cell
Cell: a = 5.129 Å, b = 3.049 Å, c = 5.181 Å, β = 108.77 °
Li ×1 at 0.5000 0.0000 0.5000; neighbours 6 O at 2.17–2.20 Å
Li ×1 at 0.5000 0.5000 0.0000; neighbours 6 O at 2.10–2.19 Å
Ni ×1 at 0.0000 0.5000 0.5000; neighbours 6 O at 2.09 Å
Sn ×1 at 0.0000 0.0000 0.0000; neighbours 6 O at 2.02–2.08 Å
O ×2 at 0.2289 0.0000 0.7476; neighbours 1 Sn at 2.02 Å, 2 Ni at 2.09 Å, 3 Li at 2.17–2.19 Å
O ×2 at 0.2368 0.5000 0.2370; neighbours 2 Sn at 2.08 Å, 1 Ni at 2.10 Å, 3 Li at 2.10–2.20 Å
Volume 76.7 Å³ per formula unit, formation energy −1486 kJ/mol

Li3Ni2SnO6
Space group P-1 (No. 2), 24 atoms in the conventional cell
Cell: a = 5.958 Å, b = 6.590 Å, c = 6.631 Å, α = 95.27 °, β = 116.62 °, γ = 103.09 °
Li ×1 at 0.0000 0.0000 0.5000; neighbours 6 O at 2.11–2.16 Å
Li ×1 at 0.5000 0.0000 0.5000; neighbours 6 O at 2.09–2.16 Å
Li ×2 at 0.9886 0.6446 0.1600; neighbours 6 O at 2.00–2.29 Å
Li ×2 at 0.5128 0.6513 0.1963; neighbours 6 O at 1.98–2.45 Å
Ni ×2 at 0.2419 0.6595 0.6518; neighbours 6 O at 2.02–2.17 Å
Ni ×2 at 0.7424 0.6609 0.6562; neighbours 6 O at 1.89–2.20 Å
Sn ×2 at 0.2481 0.9990 1.0000; neighbours 6 O at 2.05 Å
O ×2 at 0.0973 0.6734 0.8894; neighbours 2 Ni at 1.96–2.11 Å, 3 Li at 2.00–2.45 Å, 1 Sn at 2.05 Å
O ×2 at 0.6306 0.6756 0.8924; neighbours 2 Ni at 1.96–2.11 Å, 1 Sn at 2.05 Å, 3 Li at 2.05–2.42 Å
O ×2 at 0.1331 0.3367 0.5613; neighbours 3 Ni at 1.89–2.05 Å, 3 Li at 1.98–2.27 Å
O ×2 at 0.5966 0.3334 0.5626; neighbours 3 Ni at 1.90–2.05 Å, 3 Li at 1.98–2.29 Å
O ×2 at 0.1157 0.9884 0.2380; neighbours 2 Sn at 2.06 Å, 3 Li at 2.14 Å, 1 Ni at 2.20 Å
O ×2 at 0.6158 0.9947 0.2342; neighbours 2 Sn at 2.05 Å, 3 Li at 2.16 Å, 1 Ni at 2.17 Å
Volume 110.5 Å³ per formula unit, formation energy −2059 kJ/mol

Li2Ni3SnO8
Space group C2/m (No. 12), 28 atoms in the conventional cell
Cell: a = 10.165 Å, b = 5.634 Å, c = 5.844 Å, β = 122.91 °
Li ×4 at 0.3722 0.5000 0.6438; neighbours 4 O at 1.88–2.21 Å
Ni ×2 at 0.5000 0.0000 0.0000; neighbours 6 O at 1.88–1.90 Å
Ni ×4 at 0.2500 0.7500 0.0000; neighbours 6 O at 1.88–2.09 Å
Sn ×2 at 0.0000 0.5000 0.5000; neighbours 6 O at 2.03–2.07 Å
O ×4 at 0.2224 0.5000 0.1928; neighbours 3 Ni at 1.90–1.92 Å, 1 Li at 2.21 Å
O ×8 at 0.0052 0.7310 0.7724; neighbours 2 Ni at 1.88–2.09 Å, 1 Li at 1.89 Å, 1 Sn at 2.03 Å
O ×4 at 0.2402 0.5000 0.7773; neighbours 1 Li at 1.88 Å, 2 Ni at 1.88 Å, 1 Sn at 2.07 Å
Volume 140.5 Å³ per formula unit, formation energy −2004 kJ/mol

Li5Ni3Sn2O10
Space group P1 (No. 1), 20 atoms in the conventional cell
Cell: a = 5.104 Å, b = 5.159 Å, c = 7.872 Å, α = 71.15 °, β = 71.26 °, γ = 80.57 °
Li ×1 at 0.9909 0.5001 0.5002; neighbours 6 O at 2.06–2.21 Å
Li ×1 at 0.4997 0.7568 0.4101; neighbours 6 O at 2.00–2.45 Å
Li ×1 at 0.4868 0.2216 0.5880; neighbours 6 O at 2.06–2.37 Å
Li ×1 at 0.5062 0.5829 0.8017; neighbours 6 O at 2.07–2.20 Å
Li ×1 at 0.5016 0.4356 0.2037; neighbours 6 O at 1.99–2.37 Å
Ni ×1 at 0.4993 0.0004 0.9987; neighbours 6 O at 2.04–2.11 Å
Ni ×1 at 0.0015 0.3000 0.8989; neighbours 6 O at 1.90–2.14 Å
Ni ×1 at 0.0018 0.6988 0.1015; neighbours 6 O at 2.05–2.11 Å
Sn ×1 at 0.0081 0.8939 0.7026; neighbours 6 O at 2.04–2.08 Å
Sn ×1 at 0.9918 0.1039 0.3009; neighbours 6 O at 2.02–2.09 Å
O ×1 at 0.2462 0.9493 0.8525; neighbours 1 Sn at 2.05 Å, 3 Ni at 2.08–2.09 Å, 2 Li at 2.20 Å
O ×1 at 0.7769 0.0698 0.1248; neighbours 3 Ni at 1.91–2.10 Å, 1 Sn at 2.09 Å, 2 Li at 2.29–2.45 Å
O ×1 at 0.7557 0.6615 0.9457; neighbours 1 Sn at 2.05 Å, 3 Ni at 2.08–2.14 Å, 2 Li at 2.11 Å
O ×1 at 0.2250 0.3411 0.0430; neighbours 3 Ni at 1.92–2.11 Å, 1 Sn at 2.09 Å, 2 Li at 2.13–2.37 Å
O ×1 at 0.7615 0.8611 0.5475; neighbours 2 Sn at 2.04–2.07 Å, 4 Li at 2.11–2.20 Å
O ×1 at 0.2405 0.1335 0.4531; neighbours 2 Sn at 2.05 Å, 4 Li at 2.07–2.25 Å
O ×1 at 0.2453 0.7723 0.2410; neighbours 3 Li at 2.04–2.21 Å, 2 Ni at 2.04 Å, 1 Sn at 2.06 Å
O ×1 at 0.7743 0.2374 0.7678; neighbours 2 Ni at 1.90–2.06 Å, 1 Sn at 2.08 Å, 3 Li at 2.10–2.37 Å
O ×1 at 0.2262 0.5332 0.6752; neighbours 1 Ni at 1.91 Å, 1 Sn at 2.04 Å, 4 Li at 2.06–2.18 Å
O ×1 at 0.7605 0.4469 0.3431; neighbours 4 Li at 1.99–2.09 Å, 1 Sn at 2.02 Å, 1 Ni at 2.06 Å
Volume 185.4 Å³ per formula unit, formation energy −3572 kJ/mol

Li3Ni2SnO6
Space group P-1 (No. 2), 24 atoms in the conventional cell
Cell: a = 5.960 Å, b = 6.593 Å, c = 6.632 Å, α = 72.81 °, β = 63.38 °, γ = 76.98 °
Li ×2 at 0.2512 0.0023 0.0000; neighbours 6 O at 2.10–2.16 Å
Li ×2 at 0.9168 0.6435 0.3406; neighbours 6 O at 2.00–2.29 Å
Li ×2 at 0.4371 0.6520 0.3027; neighbours 6 O at 1.97–2.46 Å
Ni ×2 at 0.1619 0.6595 0.8483; neighbours 6 O at 2.03–2.14 Å
Ni ×2 at 0.6623 0.6604 0.8435; neighbours 6 O at 1.90–2.23 Å
Sn ×1 at 0.5000 0.0000 0.5000; neighbours 6 O at 2.04–2.06 Å
Sn ×1 at 0.0000 0.0000 0.5000; neighbours 6 O at 2.04 Å
O ×2 at 0.5450 0.6752 0.6073; neighbours 2 Ni at 1.95–2.13 Å, 1 Sn at 2.04 Å, 3 Li at 2.05–2.43 Å
O ×2 at 0.0087 0.6740 0.6103; neighbours 2 Ni at 1.95–2.12 Å, 3 Li at 2.00–2.46 Å, 1 Sn at 2.05 Å
O ×2 at 0.2146 0.3367 0.9389; neighbours 3 Ni at 1.90–2.05 Å, 3 Li at 1.97–2.28 Å
O ×2 at 0.6795 0.3337 0.9380; neighbours 3 Ni at 1.90–2.05 Å, 3 Li at 1.98–2.29 Å
O ×2 at 0.8701 0.9989 0.2605; neighbours 2 Sn at 2.06 Å, 1 Ni at 2.14 Å, 3 Li at 2.15–2.23 Å
O ×2 at 0.3694 0.9841 0.2681; neighbours 2 Sn at 2.04 Å, 3 Li at 2.10–2.16 Å, 1 Ni at 2.23 Å
Volume 110.6 Å³ per formula unit, formation energy −2060 kJ/mol

Li3Ni4SnO8
Space group P-1 (No. 2), 16 atoms in the conventional cell
Cell: a = 5.889 Å, b = 5.898 Å, c = 5.903 Å, α = 60.31 °, β = 60.19 °, γ = 60.06 °
Li ×1 at 0.5000 0.0000 0.0000; neighbours 6 O at 2.02–2.28 Å
Li ×1 at 0.5000 0.0000 0.5000; neighbours 6 O at 2.13 Å
Li ×1 at 0.5000 0.5000 0.0000; neighbours 6 O at 2.11 Å
Ni ×1 at 0.5000 0.5000 0.5000; neighbours 6 O at 2.09 Å
Ni ×1 at 0.0000 0.0000 0.0000; neighbours 6 O at 2.08 Å
Ni ×1 at 0.0000 0.0000 0.5000; neighbours 6 O at 2.06–2.08 Å
Ni ×1 at 0.0000 0.5000 0.5000; neighbours 6 O at 1.90–2.16 Å
Sn ×1 at 0.0000 0.5000 0.0000; neighbours 6 O at 2.04 Å
O ×2 at 0.7759 0.7279 0.7335; neighbours 2 Ni at 1.92–2.08 Å, 1 Sn at 2.05 Å, 3 Li at 2.11–2.25 Å
O ×2 at 0.7467 0.7534 0.2368; neighbours 2 Li at 2.02–2.13 Å, 1 Sn at 2.05 Å, 3 Ni at 2.09–2.16 Å
O ×2 at 0.7591 0.2530 0.2466; neighbours 1 Sn at 2.04 Å, 3 Ni at 2.06–2.09 Å, 2 Li at 2.11–2.14 Å
O ×2 at 0.7764 0.2697 0.7235; neighbours 4 Ni at 1.90–2.10 Å, 2 Li at 2.12–2.28 Å
Volume 145.6 Å³ per formula unit, formation energy −2561 kJ/mol